Bond lengths by coordination number (computed)

bond,neighbours,"average length, median (Å)","average length, middle 80% (Å)",crystals,example
Sc(III)–Cl,6,2.47,2.46–2.49,27,RbK2ScCl6
Y(III)–Cl,6,2.61,2.59–2.63,35,Ba3Y2Cl12
La(III)–Cl,6,2.74,2.73–2.77,17,Rb2KLaCl6